## Crystal structure (computed, machine-learned potential, ±1.2 kcal/mol per atom)

### H16N6SO10
Space group P2_1/c (No. 14), 132 atoms in the conventional cell
Cell: a = 10.193 Å, b = 11.111 Å, c = 10.039 Å, β = 104.01 °
H ×4 at 0.0114 0.4147 0.3824; neighbours 1 N at 1.02 Å
H ×4 at 0.8543 0.4170 0.2911; neighbours 1 N at 1.02 Å
H ×4 at 0.8862 0.4092 0.4627; neighbours 1 N at 1.03 Å
H ×4 at 0.9151 0.2887 0.3708; neighbours 1 N at 1.03 Å
H ×4 at 0.3552 0.3072 0.5709; neighbours 1 N at 1.02 Å
H ×4 at 0.3964 0.4465 0.6314; neighbours 1 N at 1.03 Å
H ×4 at 0.2926 0.4294 0.4762; neighbours 1 N at 1.03 Å
H ×4 at 0.4559 0.3899 0.5029; neighbours 1 N at 1.02 Å
H ×4 at 0.6974 0.3197 0.0100; neighbours 1 N at 1.03 Å
H ×4 at 0.6603 0.4648 0.9838; neighbours 1 N at 1.02 Å
H ×4 at 0.5357 0.3669 0.9708; neighbours 1 N at 1.02 Å
H ×4 at 0.6259 0.3705 0.8503; neighbours 1 N at 1.03 Å
H ×4 at 0.1377 0.1668 0.7016; neighbours 1 N at 1.02 Å
H ×4 at 0.1182 0.1530 0.5323; neighbours 1 N at 1.03 Å
H ×4 at 0.0814 0.0362 0.6239; neighbours 1 N at 1.03 Å
H ×4 at 0.9843 0.1622 0.6009; neighbours 1 N at 1.03 Å
S ×4 at 0.7993 0.3729 0.6845; neighbours 4 O at 1.47–1.49 Å
N ×4 at 0.9167 0.3810 0.3774; neighbours 4 H at 1.02 Å
N ×4 at 0.3747 0.3935 0.5451; neighbours 4 H at 1.02 Å
N ×4 at 0.6291 0.3798 0.9529; neighbours 4 H at 1.02 Å
N ×4 at 0.0802 0.1284 0.6141; neighbours 4 H at 1.02 Å
N ×4 at 0.1646 0.1280 0.3047; neighbours 3 O at 1.24–1.26 Å
N ×4 at 0.4850 0.3771 0.2112; neighbours 3 O at 1.24–1.27 Å
O ×4 at 0.8726 0.3739 0.8307; neighbours 1 S at 1.48 Å
O ×4 at 0.8325 0.2620 0.6184; neighbours 1 S at 1.48 Å
O ×4 at 0.8434 0.4784 0.6146; neighbours 1 S at 1.49 Å
O ×4 at 0.6530 0.3804 0.6718; neighbours 1 S at 1.47 Å
O ×4 at 0.1633 0.2253 0.3686; neighbours 1 N at 1.26 Å
O ×4 at 0.1665 0.0301 0.3671; neighbours 1 N at 1.25 Å
O ×4 at 0.1629 0.1293 0.1805; neighbours 1 N at 1.24 Å
O ×4 at 0.4044 0.3572 0.0960; neighbours 1 N at 1.27 Å
O ×4 at 0.4733 0.3205 0.3139; neighbours 1 N at 1.24 Å
O ×4 at 0.5758 0.4544 0.2182; neighbours 1 N at 1.25 Å
Volume 275.8 Å³ per formula unit, formation energy -528 kcal/mol